## Crystal structures (computed, ±0.03 eV per atom)

### Li2VOF3
Space group C2/m (No. 12), 28 atoms in the conventional cell
Cell: a = 10.023 Å, b = 5.897 Å, c = 5.827 Å, β = 124.55 °
Li ×2; neighbours 2 O at 2.03 Å, 4 F at 2.04 Å
Li ×2; neighbours 6 F at 2.00–2.03 Å
Li ×4; neighbours 1 O at 1.89 Å, 3 F at 1.93 Å
V ×4; neighbours 2 O at 1.91 Å, 4 F at 1.97–2.05 Å
O ×4; neighbours 2 Li at 1.89–2.03 Å, 2 V at 1.91 Å
F ×4; neighbours 2 Li at 1.94–2.03 Å, 2 V at 2.05 Å
F ×8; neighbours 3 Li at 1.93–2.04 Å, 1 V at 1.97 Å
Volume 70.9 Å³ per formula unit, formation energy -20.76 eV per formula unit

### CuLa2S2O
Space group Amm2 (No. 38), 12 atoms in the conventional cell
Cell: a = 4.080 Å, b = 4.232 Å, c = 14.906 Å
La ×2; neighbours 2 O at 2.26 Å, 4 S at 2.89–3.13 Å
La ×2; neighbours 1 O at 2.30 Å, 6 S at 3.03–3.08 Å
Cu ×2; neighbours 3 S at 2.23–2.34 Å
S ×2; neighbours 1 Cu at 2.34 Å, 6 La at 3.03–3.13 Å
S ×2; neighbours 2 Cu at 2.23 Å, 4 La at 2.89–3.08 Å
O ×2; neighbours 3 La at 2.26–2.30 Å
Volume 128.7 Å³ per formula unit, formation energy -13.11 eV per formula unit

### Li2CoSnP2O8
Space group P2_1 (No. 4), 28 atoms in the conventional cell
Cell: a = 5.089 Å, b = 5.698 Å, c = 11.888 Å, β = 96.41 °
Li ×2; neighbours 4 O at 2.00–2.07 Å
Li ×2; neighbours 4 O at 1.89–1.99 Å
Co ×2; neighbours 5 O at 1.99–2.26 Å
Sn ×2; neighbours 4 O at 2.17–2.57 Å
P ×2; neighbours 4 O at 1.51–1.59 Å
P ×2; neighbours 4 O at 1.53 Å
O ×2; neighbours 1 P at 1.52 Å, 2 Li at 2.06 Å, 1 Sn at 2.57 Å
O ×2; neighbours 1 P at 1.51 Å, 2 Li at 2.00 Å
O ×2; neighbours 1 P at 1.54 Å, 1 Li at 1.92 Å, 1 Sn at 2.21 Å
O ×2; neighbours 1 P at 1.53 Å, 1 Li at 1.93 Å, 1 Co at 2.01 Å
O ×2; neighbours 1 P at 1.57 Å, 1 Sn at 2.17 Å, 1 Co at 2.26 Å
O ×2; neighbours 1 P at 1.59 Å, 1 Co at 2.09 Å, 1 Sn at 2.19 Å
O ×2; neighbours 1 P at 1.54 Å, 1 Li at 1.99 Å, 1 Co at 1.99 Å
O ×2; neighbours 1 P at 1.55 Å, 1 Li at 1.89 Å, 1 Co at 2.00 Å
Volume 171.3 Å³ per formula unit, formation energy -31.55 eV per formula unit